# Crystal structures (computed, ±0.04 eV per atom)

PtI4O2
Space group P2_1/c (No. 14), 14 atoms in the conventional cell
Cell: a = 4.689 Å, b = 6.294 Å, c = 12.355 Å, β = 98.93 °
Pt ×2 at 0.0000 0.5000 0.0000; neighbours 2 O at 2.02 Å, 2 I at 2.66 Å
I ×4 at 0.5693 0.6787 0.8646; neighbours 1 O at 1.94 Å
I ×4 at 0.0564 0.2064 0.8496; neighbours 1 Pt at 2.66 Å
O ×4 at 0.2875 0.7172 0.9623; neighbours 1 I at 1.94 Å, 1 Pt at 2.02 Å
Volume 180.1 Å³ per formula unit, formation energy -0.42 eV per formula unit

Pu2IO10
Space group P2_1/c (No. 14), 52 atoms in the conventional cell
Cell: a = 6.991 Å, b = 9.985 Å, c = 13.321 Å, β = 120.55 °
Pu ×4 at 0.4023 0.7285 0.8029; neighbours 7 O at 1.74–2.54 Å
Pu ×4 at 0.0100 0.7437 0.9262; neighbours 7 O at 1.74–2.53 Å
I ×4 at 0.7112 0.7698 0.1094; neighbours 4 O at 1.75–2.39 Å
O ×4 at 0.9930 0.7359 0.2324; neighbours 1 I at 1.84 Å, 2 Pu at 2.53 Å
O ×4 at 0.3560 0.5566 0.8097; neighbours 1 Pu at 1.76 Å
O ×4 at 0.3311 0.7674 0.9295; neighbours 2 Pu at 2.02–2.23 Å
O ×4 at 0.9357 0.9123 0.9051; neighbours 1 Pu at 1.74 Å
O ×4 at 0.6529 0.6965 0.7699; neighbours 2 Pu at 2.04–2.35 Å, 1 I at 2.39 Å
O ×4 at 0.4331 0.8996 0.7890; neighbours 1 Pu at 1.74 Å
O ×4 at 0.7227 0.9430 0.0937; neighbours 1 I at 1.75 Å
O ×4 at 0.7460 0.7124 0.9830; neighbours 1 I at 1.91 Å, 2 Pu at 2.34–2.39 Å
O ×4 at 0.0569 0.5714 0.9271; neighbours 1 Pu at 1.75 Å
O ×4 at 0.2030 0.7676 0.0941; neighbours 2 Pu at 1.95–2.40 Å
Volume 200.2 Å³ per formula unit, formation energy -19.52 eV per formula unit

Rb2IO
Space group Pnma (No. 62), 16 atoms in the conventional cell
Cell: a = 8.077 Å, b = 5.528 Å, c = 12.000 Å
Rb ×4 at 0.1438 0.2500 0.9409; neighbours 3 O at 2.83–2.87 Å, 5 I at 3.81–4.33 Å
Rb ×4 at 0.0924 0.2500 0.2892; neighbours 2 O at 2.59–2.79 Å, 5 I at 3.65–4.04 Å
I ×4 at 0.1716 0.2500 0.6213; neighbours 10 Rb at 3.65–4.33 Å
O ×4 at 0.4059 0.2500 0.3861; neighbours 5 Rb at 2.59–2.87 Å
Volume 134.0 Å³ per formula unit, formation energy -5.06 eV per formula unit

---

# Crystal structure (±0.03 eV per atom)

RbIO3
Space group R3m (No. 160), 15 atoms in the conventional cell
Cell: a = 6.346 Å, c = 7.817 Å
Rb ×3; neighbours 12 O at 3.06–3.36 Å
I ×3; neighbours 3 O at 1.81 Å
O ×9; neighbours 1 I at 1.81 Å, 4 Rb at 3.06–3.36 Å
Volume 90.9 Å³ per formula unit, formation energy −5.33 eV per formula unit